Crystal structure (computed, machine-learned potential, ±0.05 eV per atom)

NaAlH4
Space group Cmc2_1 (No. 36), 24 atoms in the conventional cell
Cell: a = 3.482 Å, b = 13.769 Å, c = 5.030 Å
Na ×4 at 0.0000 0.8274 0.2367; neighbours 9 H at 2.19–2.81 Å
Al ×4 at 0.0000 0.5848 0.2055; neighbours 6 H at 1.65–1.83 Å
H ×4 at 0.0000 0.6516 0.4786; neighbours 1 Al at 1.65 Å, 3 Na at 2.19–2.71 Å
H ×4 at 0.0000 0.6837 0.0104; neighbours 1 Al at 1.68 Å, 3 Na at 2.22–2.28 Å
H ×4 at 0.0000 0.9242 0.6841; neighbours 2 Al at 1.75 Å, 1 Na at 2.62 Å
H ×4 at 0.5000 0.9782 0.3860; neighbours 2 Al at 1.73–1.83 Å, 2 Na at 2.81 Å
Volume 60.3 Å³ per formula unit, formation energy -1.07 eV per formula unit